# Crystal structures (computed, machine-learned potential, ±3 kJ/mol per atom)

Li3BiS3
Space group P1 (No. 1), 28 atoms in the conventional cell
Cell: a = 7.457 Å, b = 8.236 Å, c = 8.986 Å, α = 95.28 °, β = 95.41 °, γ = 92.65 °
Li ×1 at 0.0244 0.6140 0.1185
Li ×1 at 0.3372 0.1813 0.1960
Li ×1 at 0.7132 0.2608 0.1542
Li ×1 at 0.2971 0.8391 0.3519
Li ×1 at 0.7047 0.7238 0.2564
Li ×1 at 0.9704 0.9717 0.4488
Li ×1 at 0.4032 0.5059 0.5192
Li ×1 at 0.1403 0.7472 0.6509
Li ×1 at 0.7345 0.7181 0.7128
Li ×1 at 0.2063 0.1775 0.7245
Li ×1 at 0.8816 0.4095 0.8467
Li ×1 at 0.4624 0.8893 0.9014
Bi ×1 at 0.9456 0.9955 0.0080
Bi ×1 at 0.9464 0.3996 0.4564
Bi ×1 at 0.5700 0.0880 0.5694
Bi ×1 at 0.4273 0.4876 0.9872
S ×1 at 0.2338 0.8483 0.0713
S ×1 at 0.0432 0.3051 0.0723
S ×1 at 0.5207 0.4665 0.2623
S ×1 at 0.6934 0.0236 0.3081
S ×1 at 0.0060 0.6884 0.3788
S ×1 at 0.6917 0.4348 0.6208
S ×1 at 0.2505 0.1309 0.4436
S ×1 at 0.4481 0.7992 0.6261
S ×1 at 0.1546 0.4640 0.6978
S ×1 at 0.9527 0.9698 0.7234
S ×1 at 0.5133 0.1937 0.9149
S ×1 at 0.7274 0.6668 0.9781
Volume 136.6 Å³ per formula unit, formation energy -688 kJ/mol

Li34Sb9S6
Space group I4/m (No. 87), 98 atoms in the conventional cell
Cell: a = 9.849 Å, c = 18.387 Å
Li ×8 at 0.2777 0.8532 0.0000
Li ×16 at 0.5688 0.2827 0.3741
Li ×16 at 0.0899 0.2238 0.4225
Li ×16 at 0.0829 0.1900 0.2612
Li ×8 at 0.5000 0.0000 0.4257
Li ×4 at 0.5000 0.0000 0.2500
Sb ×16 at 0.8703 0.3093 0.3426
Sb ×2 at 0.0000 0.0000 0.5000
S ×8 at 0.6847 0.9021 0.0000
S ×4 at 0.0000 0.0000 0.1829
Volume 891.8 Å³ per formula unit, formation energy -4268 kJ/mol

Mg6GaHfO8
Space group P1 (No. 1), 16 atoms in the conventional cell
Cell: a = 4.101 Å, b = 4.101 Å, c = 10.701 Å, α = 89.80 °, β = 89.98 °, γ = 90.00 °
Hf ×1 at 0.9988 0.0022 0.5092
Mg ×1 at 0.5020 0.5013 0.9738
Mg ×1 at 0.4989 0.5014 0.5630
Mg ×1 at 0.5069 0.0002 0.2272
Mg ×1 at 0.4980 0.9999 0.7618
Mg ×1 at 0.0030 0.5051 0.2270
Mg ×1 at 0.9990 0.4992 0.7618
Ga ×1 at 0.0100 0.0092 0.0179
O ×1 at 0.9975 0.9908 0.3189
O ×1 at 0.9980 0.9996 0.7203
O ×1 at 0.5019 0.4994 0.1843
O ×1 at 0.4989 0.5000 0.7481
O ×1 at 0.4902 0.9988 0.9496
O ×1 at 0.4987 0.0012 0.5437
O ×1 at 0.9992 0.4899 0.9496
O ×1 at 0.9989 0.5019 0.5438
Volume 180.0 Å³ per formula unit, formation energy -4102 kJ/mol

Na21Ca4Nb8Si15P3O72
Space group P1 (No. 1), 123 atoms in the conventional cell
Cell: a = 9.028 Å, b = 9.037 Å, c = 21.953 Å, α = 90.10 °, β = 90.09 °, γ = 119.95 °
Na: neighbours 5 to 7 O at 2.19–2.97 Å
Ca: neighbours 6 O at 2.16–2.39 Å
Nb: neighbours 6 O at 1.89–2.16 Å
Si: neighbours 4 O at 1.56–1.72 Å
P: neighbours 4 O at 1.49–1.59 Å
O: neighbours 0 to 1 Si at 1.56–1.72 Å, 0 to 1 Ca at 2.16–2.39 Å, 1 to 3 Na at 2.19–2.97 Å, 0 to 1 P at 1.49–1.59 Å, 0 to 1 Nb at 1.89–2.16 Å
Volume 1551.9 Å³ per formula unit, formation energy -33508 kJ/mol